Relaxed crystal structures (computed, ±0.05 eV/atom)

Na3CrCAsO7
Space group P2_1/m (No. 11), 26 atoms in the conventional cell
Cell: a = 5.193 Å, b = 6.712 Å, c = 9.162 Å, β = 91.33 °
Na ×2 at 0.7892 0.2500 0.4143
Na ×4 at 0.2479 0.9997 0.2464
Cr ×2 at 0.7725 0.7500 0.1517
As ×2 at 0.6830 0.2500 0.0813
C ×2 at 0.7129 0.7500 0.4491
O ×2 at 0.2528 0.2500 0.4118
O ×2 at 0.9136 0.7500 0.3671
O ×2 at 0.4872 0.7500 0.3909
O ×4 at 0.7672 0.0531 0.1865
O ×2 at 0.3576 0.2500 0.0613
O ×2 at 0.1908 0.7500 0.0839
Volume 159.6 Å³ per formula unit, formation energy -1.922 eV/atom

Na6Cr2C4AsO16
Space group C2/c (No. 15), 116 atoms in the conventional cell
Cell: a = 13.806 Å, b = 13.617 Å, c = 9.655 Å, β = 133.52 °
Na ×8 at 0.2399 0.1806 0.3226
Na ×8 at 0.6645 0.5641 0.6529
Na ×4 at 0.5000 0.8379 0.2500
Na ×4 at 0.5000 0.4112 0.2500
Cr ×4 at 0.5000 0.0000 0.5000
Cr ×4 at 0.2500 0.2500 0.0000
As ×4 at 0.5000 0.3734 0.7500
C ×8 at 0.8202 0.5241 0.0786
C ×8 at 0.4969 0.7851 0.9221
O ×8 at 0.7319 0.5820 0.0356
O ×8 at 0.8843 0.4667 0.2264
O ×8 at 0.8441 0.5168 0.9709
O ×8 at 0.4502 0.4439 0.8341
O ×8 at 0.9489 0.3602 0.9405
O ×8 at 0.1227 0.2718 0.0398
O ×8 at 0.6283 0.3016 0.9268
O ×8 at 0.4141 0.7241 0.7873
Volume 329.1 Å³ per formula unit, formation energy -1.882 eV/atom

CsCu3H24C8As8I4O8
Space group P-1 (No. 2), 112 atoms in the conventional cell
Cell: a = 8.085 Å, b = 8.313 Å, c = 25.159 Å, α = 94.91 °, β = 92.63 °, γ = 96.55 °
Cs ×2 at 0.4191 0.8545 0.7656
Cu ×2 at 0.2586 0.1582 0.3726
Cu ×2 at 0.7436 0.5960 0.8633
Cu ×2 at 0.2985 0.5527 0.2904
As ×2 at 0.0124 0.8414 0.6640
As ×2 at 0.9916 0.5026 0.7150
As ×2 at 0.7569 0.8560 0.5348
As ×2 at 0.0166 0.6536 0.8358
As ×2 at 0.9216 0.9444 0.7794
As ×2 at 0.9570 0.1976 0.5457
As ×2 at 0.2411 0.5493 0.0607
As ×2 at 0.0352 0.2588 0.9910
H ×2 at 0.7791 0.2457 0.0891
H ×2 at 0.2582 0.6184 0.4305
H ×2 at 0.3761 0.7349 0.9978
H ×2 at 0.9459 0.1733 0.8514
H ×2 at 0.6870 0.1235 0.3569
H ×2 at 0.6829 0.3644 0.1389
H ×2 at 0.0985 0.7587 0.2121
H ×2 at 0.5700 0.6399 0.4792
H ×2 at 0.5541 0.2020 0.9344
H ×2 at 0.4775 0.8247 0.4864
H ×2 at 0.6370 0.8032 0.4404
H ×2 at 0.8187 0.1142 0.4151
H ×2 at 0.8174 0.4620 0.0939
H ×2 at 0.9009 0.7683 0.2911
H ×2 at 0.8900 0.7964 0.1937
H ×2 at 0.7829 0.9438 0.3662
H ×2 at 0.7836 0.8007 0.0846
H ×2 at 0.0735 0.0248 0.9250
H ×2 at 0.2609 0.3946 0.7026
H ×2 at 0.0738 0.5057 0.4504
H ×2 at 0.2554 0.0782 0.9692
H ×2 at 0.1147 0.3240 0.6477
H ×2 at 0.7845 0.3812 0.5001
H ×2 at 0.5261 0.6300 0.0307
C ×2 at 0.4169 0.6944 0.0358
C ×2 at 0.2028 0.9242 0.6274
C ×2 at 0.8674 0.6555 0.3090
C ×2 at 0.1596 0.1246 0.9449
C ×2 at 0.9777 0.1658 0.8098
C ×2 at 0.7937 0.3561 0.1163
C ×2 at 0.8386 0.3846 0.5407
C ×2 at 0.5922 0.7715 0.4788
I ×2 at 0.3393 0.8754 0.3340
I ×2 at 0.4609 0.5863 0.2050
I ×2 at 0.4662 0.4068 0.3584
I ×2 at 0.3283 0.1180 0.1030
O ×2 at 0.9062 0.3413 0.3206
O ×2 at 0.0656 0.2342 0.4860
O ×2 at 0.1016 0.5574 0.7782
O ×2 at 0.0652 0.9621 0.7257
O ×2 at 0.9250 0.3289 0.9352
O ×2 at 0.1944 0.4323 0.9982
O ×2 at 0.7933 0.0533 0.5120
O ×2 at 0.9312 0.1398 0.1776
Volume 835.5 Å³ per formula unit, formation energy -0.503 eV/atom

Cu3H18C8As4N2I3O4
Space group C2/c (No. 15), 168 atoms in the conventional cell
Cell: a = 12.265 Å, b = 18.404 Å, c = 10.823 Å, β = 105.37 °
Cu ×4 at 0.0000 0.8747 0.2500
Cu ×8 at 0.7973 0.3480 0.2500
As ×8 at 0.0700 0.8094 0.4418
As ×8 at 0.8245 0.3444 0.4725
H ×8 at 0.0058 0.8722 0.6132
H ×8 at 0.9118 0.8000 0.5453
H ×8 at 0.0442 0.7796 0.6571
H ×8 at 0.9477 0.4535 0.5333
H ×8 at 0.8070 0.4715 0.5404
H ×8 at 0.9002 0.4220 0.6667
H ×8 at 0.2420 0.5858 0.1840
H ×8 at 0.1008 0.6152 0.1107
H ×8 at 0.1994 0.6073 0.0172
C ×8 at 1.0000 0.8159 0.5807
C ×8 at 0.8763 0.4325 0.5642
C ×8 at 0.2220 0.6961 0.1406
C ×8 at 0.1892 0.6211 0.1114
I ×4 at 0.0000 0.3972 0.2500
I ×8 at 0.6514 0.4537 0.1821
N ×8 at 0.7488 0.2556 0.1639
O ×8 at 0.0753 0.7132 0.4223
O ×8 at 0.7085 0.3275 0.5410
Volume 588.9 Å³ per formula unit, formation energy -0.324 eV/atom